Crystal structures (computed, machine-learned potential, ±0.05 eV/atom)

HfCu2Au
Space group I4/mmm (No. 139), 8 atoms in the conventional cell
Cell: a = 4.370 Å, c = 6.214 Å
Hf ×2 at 0.5000 0.5000 0.5000; neighbours 8 Cu at 2.68 Å, 6 Au at 3.09–3.11 Å, 4 Hf at 4.37 Å
Cu ×4 at 0.5000 0.0000 0.7500; neighbours 4 Hf at 2.68 Å, 4 Au at 2.68 Å, 6 Cu at 3.09–3.11 Å
Au ×2 at 0.5000 0.5000 0.0000; neighbours 8 Cu at 2.68 Å, 6 Hf at 3.09–3.11 Å
Volume 59.3 Å³ per formula unit, formation energy -0.270 eV/atom

---

HoCu4Au
Space group F-43m (No. 216), 24 atoms in the conventional cell
Cell: a = 7.046 Å
Ho ×4 at 0.5000 0.5000 0.5000; neighbours 12 Cu at 2.92 Å, 4 Au at 3.05 Å
Cu ×16 at 0.3758 0.6242 0.8758; neighbours 6 Cu at 2.47–2.51 Å, 3 Au at 2.92 Å, 3 Ho at 2.92 Å
Au ×4 at 0.2500 0.2500 0.7500; neighbours 12 Cu at 2.92 Å, 4 Ho at 3.05 Å
Volume 87.4 Å³ per formula unit, formation energy -0.357 eV/atom
Same arrangement of atoms: ZrCo4Si, TbNdCo4, ZrTiCo4, ZrNbCo4